# Crystal structures (computed, machine-learned potential, ±0.03 eV per atom)

CeSe2
Space group Cmc2_1 (No. 36), 24 atoms in the conventional cell
Cell: a = 4.016 Å, b = 6.955 Å, c = 35.535 Å
Ce ×4; neighbours 6 Se at 2.86 Å
Ce ×4; neighbours 6 Se at 2.86 Å
Se ×4; neighbours 3 Ce at 2.87 Å
Se ×4; neighbours 3 Ce at 2.86 Å
Se ×4; neighbours 3 Ce at 2.86 Å
Se ×4; neighbours 3 Ce at 2.87 Å
Volume 124.1 Å³ per formula unit, formation energy −4.20 eV per formula unit

CeSe2
Space group P-1 (No. 2), 48 atoms in the conventional cell
Cell: a = 9.044 Å, b = 12.453 Å, c = 13.391 Å, α = 77.45 °, β = 74.37 °, γ = 71.15 °
Ce ×2; neighbours 8 Se at 2.95–3.23 Å
Ce ×2; neighbours 8 Se at 2.87–3.80 Å
Ce ×2; neighbours 7 Se at 2.90–3.76 Å
Ce ×2; neighbours 8 Se at 2.98–4.04 Å
Ce ×2; neighbours 9 Se at 2.86–3.69 Å
Ce ×2; neighbours 8 Se at 2.86–3.51 Å
Ce ×2; neighbours 8 Se at 2.89–3.81 Å
Ce ×2; neighbours 7 Se at 2.88–3.32 Å
Se ×2; neighbours 1 Se at 2.41 Å, 3 Ce at 2.95–3.06 Å
Se ×2; neighbours 1 Se at 2.41 Å, 3 Ce at 2.86–3.44 Å
Se ×2; neighbours 1 Se at 2.39 Å, 3 Ce at 3.01–3.15 Å
Se ×2; neighbours 1 Se at 2.42 Å, 5 Ce at 3.06–3.80 Å
Se ×2; neighbours 4 Ce at 2.89–2.97 Å
Se ×2; neighbours 5 Ce at 2.87–3.52 Å
Se ×2; neighbours 1 Se at 2.42 Å, 4 Ce at 3.05–4.04 Å
Se ×2; neighbours 5 Ce at 2.86–3.81 Å
Se ×2; neighbours 1 Se at 2.41 Å, 4 Ce at 2.99–3.69 Å
Se ×2; neighbours 1 Se at 2.41 Å, 3 Ce at 2.95–3.04 Å
Se ×2; neighbours 5 Ce at 3.01–3.32 Å
Se ×2; neighbours 1 Se at 2.39 Å, 3 Ce at 2.92–3.23 Å
Se ×2; neighbours 4 Ce at 2.93–3.09 Å
Se ×2; neighbours 4 Ce at 2.90–2.98 Å
Se ×2; neighbours 4 Ce at 2.91–3.08 Å
Se ×2; neighbours 4 Ce at 2.88–3.05 Å
Volume 85.0 Å³ per formula unit, formation energy −5.33 eV per formula unit

CeSe2
Space group P1 (No. 1), 96 atoms in the conventional cell
Cell: a = 9.132 Å, b = 18.083 Å, c = 22.113 Å, α = 94.22 °, β = 98.87 °, γ = 97.79 °
Ce: neighbours 6 to 9 Se at 2.74–4.00 Å
Se: neighbours 0 to 2 Se at 2.35–2.46 Å, 1 to 6 Ce at 2.74–4.00 Å
Volume 111.2 Å³ per formula unit, formation energy −5.06 eV per formula unit

CeSe2
Space group P6_3/mmc (No. 194), 6 atoms in the conventional cell
Cell: a = 5.295 Å, c = 5.797 Å
Ce ×2; neighbours 11 Se at 2.90–3.38 Å
Se ×2; neighbours 6 Ce at 3.38 Å
Se ×2; neighbours 5 Ce at 2.90–3.06 Å
Volume 70.4 Å³ per formula unit, formation energy −5.29 eV per formula unit